# Crystal structures of BaF2 (computed, ±0.5 kcal/mol)

a) Pnma, 52.6 Å³ per formula unit, energy above the lowest 1.7 kcal/mol; a = 6.654 Å, b = 4.010 Å, c = 7.883 Å
   Ba (0.249, 0.750, 0.617): 9 F at 2.58–3.00 Å
   F (0.030, 0.250, 0.830): 5 Ba at 2.69–3.00 Å
   F (0.642, 0.250, 0.069): 4 Ba at 2.58–2.63 Å

b) P6_3/mmc, 49.4 Å³ per formula unit, energy above the lowest 7.2 kcal/mol; a = 4.375 Å, c = 5.956 Å
   Ba (0.333, 0.667, 0.250): 11 F at 2.53–2.98 Å
   F (0.000, 0.000, 0.500): 6 Ba at 2.93 Å
   F (0.667, 0.333, 0.250): 5 Ba at 2.53–2.98 Å

c) Fm-3m, 58.3 Å³ per formula unit, energy above the lowest 0.0 kcal/mol; a = 6.156 Å
   Ba (0.500, 0.000, 0.000): 8 F at 2.67 Å
   F (0.250, 0.750, 0.750): 4 Ba at 2.67 Å

# Crystal structures of BaF3 (±7 meV/atom)

a) Pmn2_1, 65.5 Å³ per formula unit, relative energy 0 meV/atom
   Ba: 10 F at 2.62–2.81 Å
   F: 4 Ba at 2.62–2.71 Å
   F: 3 Ba at 2.78–2.81 Å
   F: 3 Ba at 2.78–2.79 Å
b) R3m, 60.7 Å³ per formula unit, relative energy 12 meV/atom
   Ba: 14 F at 2.62–3.32 Å
   F: 4 Ba at 2.71–2.72 Å
   F: 4 Ba at 2.62–2.75 Å
   F: 6 Ba at 2.97–3.32 Å
c) Pmmn, 65.5 Å³ per formula unit, relative energy 0 meV/atom
   Ba: 10 F at 2.62–2.80 Å
   F: 4 Ba at 2.62–2.71 Å
   F: 3 Ba at 2.78–2.80 Å

# Crystal structures of BaFe12O19 (±5 kcal/mol)

a) P6_3mc, 342.8 Å³ per formula unit, relative energy 0.0 kcal/mol; a = 5.870 Å, c = 22.976 Å
   Ba: 12 O at 2.84–2.94 Å
   Fe: 4 to 6 O at 1.85–2.31 Å
   O: 3 to 4 Fe at 1.85–2.31 Å, 0 to 2 Ba at 2.84–2.94 Å

b) P6_3/mmc, 342.8 Å³ per formula unit, relative energy 0.0 kcal/mol; a = 5.870 Å, c = 22.970 Å
   Ba: 12 O at 2.84–2.94 Å
   Fe: 4 to 6 O at 1.85–2.25 Å
   O: 3 to 4 Fe at 1.85–2.25 Å, 0 to 2 Ba at 2.84–2.94 Å

# Crystal structures of BaFe2Nb2P6O24

a) R3, 467.4 Å³ per formula unit, energy above the lowest 12.6 kcal/mol; a = 8.321 Å, c = 23.385 Å
   Ba: 12 O at 2.65–3.35 Å
   Nb: 6 O at 1.93–2.00 Å
   Fe: 6 O at 1.91–2.05 Å
   P: 4 O at 1.49–1.57 Å
   O: 1 P at 1.49–1.57 Å, 0 to 1 Fe at 1.91–2.05 Å, 0 to 1 Ba at 2.65–3.35 Å, 0 to 1 Nb at 1.93–2.00 Å

b) P2_1/c, 480.0 Å³ per formula unit, energy above the lowest 0.0 kcal/mol; a = 12.442 Å, b = 8.464 Å, c = 9.157 Å, β = 95.4 °
   Ba: 12 O at 2.66–3.49 Å
   Nb: 6 O at 1.92–2.00 Å
   Fe: 6 O at 1.94–2.03 Å
   P: 4 O at 1.49–1.57 Å
   O: 1 P at 1.49–1.57 Å, 0 to 1 Fe at 1.94–2.03 Å, 0 to 1 Ba at 2.66–3.49 Å, 0 to 1 Nb at 1.92–2.00 Å

# Crystal structures of BaFe2P4O14 (±14 kJ/mol)

a) C2/c, 258.0 Å³ per formula unit, energy above the lowest 9.9 kJ/mol
   Ba: 12 O at 2.77–3.29 Å
   Fe: 6 O at 1.95–2.05 Å
   P: 4 O at 1.50–1.61 Å
   O: 1 to 2 P at 1.50–1.61 Å, 0 to 1 Fe at 1.95–2.05 Å, 0 to 1 Ba at 2.77–3.29 Å
b) P-1, 277.5 Å³ per formula unit, energy above the lowest 0.0 kJ/mol
   Ba: 10 O at 2.76–3.08 Å
   Fe: 6 O at 1.95–2.05 Å
   P: 4 O at 1.49–1.60 Å
   O: 1 to 2 P at 1.49–1.60 Å, 0 to 1 Fe at 1.95–2.05 Å, 0 to 1 Ba at 2.76–3.08 Å

# Crystal structures of BaFe2S4 (±7 meV/atom)

A) I4/m, 154.0 Å³ per formula unit, energy above the lowest 2 meV/atom; a = 7.636 Å, c = 5.283 Å
   Ba (0.000, 0.000, 0.000): 12 S at 3.29–3.61 Å
   Fe (0.500, 0.000, 0.250): 4 S at 2.22 Å, 2 Fe at 2.64 Å
   S (0.299, 0.120, 0.500): 2 Fe at 2.22 Å, 3 Ba at 3.29–3.61 Å

B) I422, 168.8 Å³ per formula unit, energy above the lowest 0 meV/atom; a = 7.774 Å, c = 5.584 Å
   Ba (0.000, 0.000, 0.500): 8 S at 3.24 Å
   Fe (0.500, 0.000, 0.000): 4 S at 2.25 Å
   S (0.340, 0.160, 0.250): 2 Fe at 2.25 Å, 2 Ba at 3.24 Å